Relaxed crystal structures (computed, ±0.07 eV per atom)

Sr4Ga2O7
Space group Pc (No. 7), 208 atoms in the conventional cell
Cell: a = 13.029 Å, b = 15.677 Å, c = 15.755 Å, β = 90.73 °
Sr: neighbours 6 to 8 O at 2.32–3.38 Å
Ga: neighbours 4 O at 1.78–1.93 Å
O: neighbours 1 to 2 Ga at 1.78–1.93 Å, 2 to 5 Sr at 2.32–3.38 Å
Volume 201.1 Å³ per formula unit, formation energy -36.94 eV per formula unit

BaTeS4O9
Space group P2_1/c (No. 14), 60 atoms in the conventional cell
Cell: a = 10.409 Å, b = 5.056 Å, c = 21.274 Å, β = 97.89 °
Ba ×4 at 0.8568 0.8627 0.0712; neighbours 9 O at 2.69–3.35 Å
Te ×4 at 0.3913 0.5153 0.2011; neighbours 2 S at 2.39 Å
S ×4 at 0.3009 0.8260 0.1220; neighbours 1 S at 2.07 Å, 1 Te at 2.40 Å
S ×4 at 0.5203 0.2955 0.1321; neighbours 1 S at 2.08 Å, 1 Te at 2.39 Å
S ×4 at 0.1575 0.6038 0.0688; neighbours 3 O at 1.45–1.48 Å, 1 S at 2.07 Å
S ×4 at 0.7067 0.4364 0.1613; neighbours 3 O at 1.44–1.48 Å, 1 S at 2.08 Å
O ×4 at 0.0614 0.5208 0.1082; neighbours 1 S at 1.45 Å, 1 Ba at 2.77 Å
O ×4 at 0.1000 0.8015 0.0222; neighbours 1 S at 1.48 Å, 2 Ba at 2.70–2.88 Å
O ×4 at 0.2181 0.3866 0.0394; neighbours 1 S at 1.45 Å, 1 Ba at 2.69 Å
O ×4 at 0.7525 0.3235 0.2224; neighbours 1 S at 1.44 Å
O ×4 at 0.7757 0.3372 0.1097; neighbours 1 S at 1.48 Å, 2 Ba at 2.71–2.94 Å
O ×4 at 0.7052 0.7248 0.1602; neighbours 1 S at 1.46 Å, 1 Ba at 2.72 Å
O ×4 at 0.0348 0.0437 0.1837; neighbours 1 O at 1.20 Å, 1 Ba at 2.96 Å
O ×4 at 0.0521 0.2196 0.2220; neighbours 1 O at 1.20 Å
O ×4 at 0.5442 0.9302 0.0111; neighbours 1 O at 1.20 Å, 1 Ba at 3.35 Å
Volume 277.2 Å³ per formula unit, formation energy -17.74 eV per formula unit

Na3ErTi2Nb2O12
Space group Pmc2_1 (No. 26), 40 atoms in the conventional cell
Cell: a = 15.311 Å, b = 5.368 Å, c = 5.489 Å
Na ×4 at 0.2466 0.7395 0.9885; neighbours 9 O at 2.30–2.95 Å
Na ×2 at 0.5000 0.2600 0.5447; neighbours 9 O at 2.40–3.01 Å
Er ×2 at 0.0000 0.2634 0.5550; neighbours 9 O at 2.29–3.17 Å
Ti ×4 at 0.8731 0.7646 0.5155; neighbours 6 O at 1.83–2.19 Å
Nb ×4 at 0.6264 0.2424 0.0235; neighbours 6 O at 1.87–2.10 Å
O ×2 at 0.0000 0.8464 0.4575; neighbours 2 Ti at 2.02 Å, 3 Er at 2.29–3.17 Å
O ×2 at 0.5000 0.8162 0.4765; neighbours 2 Nb at 1.98 Å, 3 Na at 2.41–3.01 Å
O ×4 at 0.3570 0.9451 0.1953; neighbours 2 Nb at 1.87–2.08 Å, 3 Na at 2.32–2.88 Å
O ×4 at 0.1343 0.9420 0.1826; neighbours 2 Ti at 1.83–2.06 Å, 2 Na at 2.30–2.95 Å, 1 Er at 2.44 Å
O ×4 at 0.7538 0.3123 0.0097; neighbours 1 Ti at 1.87 Å, 1 Nb at 1.99 Å, 3 Na at 2.30–2.87 Å
O ×4 at 0.9066 0.4536 0.2749; neighbours 2 Ti at 1.91–2.19 Å, 2 Er at 2.33–2.41 Å, 1 Na at 2.82 Å
O ×4 at 0.3904 0.4498 0.2932; neighbours 2 Nb at 1.87–2.10 Å, 3 Na at 2.40–2.67 Å
Volume 225.6 Å³ per formula unit, formation energy -60.67 eV per formula unit

Pr2Ir3Ge3
Space group C2/m (No. 12), 16 atoms in the conventional cell
Cell: a = 10.473 Å, b = 3.953 Å, c = 7.999 Å, β = 106.70 °
Pr ×4 at 0.7348 0.5000 0.7616; neighbours 7 Ir at 3.04–3.93 Å, 7 Ge at 3.11–3.52 Å, 6 Pr at 3.95–4.72 Å
Ge ×4 at 0.5825 0.5000 0.3663; neighbours 4 Ir at 2.52–2.68 Å, 1 Ge at 2.81 Å, 4 Pr at 3.11–3.18 Å
Ge ×2 at 0.5000 0.5000 0.0000; neighbours 4 Ir at 2.43 Å, 2 Ge at 2.81 Å, 6 Pr at 3.49–3.52 Å
Ir ×4 at 0.4590 0.0000 0.1547; neighbours 4 Ge at 2.43–2.68 Å, 2 Ir at 2.67–2.84 Å, 4 Pr at 3.04–3.34 Å
Ir ×2 at 0.5000 0.0000 0.5000; neighbours 4 Ge at 2.52 Å, 2 Ir at 2.67 Å, 6 Pr at 3.37–3.93 Å
Volume 158.6 Å³ per formula unit, formation energy -4.87 eV per formula unit

HgPO4
Space group P2_1/c (No. 14), 24 atoms in the conventional cell
Cell: a = 4.568 Å, b = 13.117 Å, c = 6.913 Å, β = 129.57 °
Hg ×4 at 0.0603 0.8874 0.6890; neighbours 6 O at 2.14–2.72 Å
P ×4 at 0.0353 0.8765 0.1762; neighbours 4 O at 1.50–1.57 Å
O ×4 at 0.4288 0.8597 0.2412; neighbours 1 P at 1.57 Å, 1 Hg at 2.58 Å
O ×4 at 0.7253 0.8982 0.9024; neighbours 1 P at 1.50 Å, 2 Hg at 2.39–2.72 Å
O ×4 at 0.0614 0.9526 0.3532; neighbours 1 P at 1.52 Å, 2 Hg at 2.14–2.48 Å
O ×4 at 0.0509 0.7687 0.2750; neighbours 1 P at 1.55 Å, 1 Hg at 2.14 Å
Volume 79.8 Å³ per formula unit, formation energy -8.26 eV per formula unit

U6Nb4Al43
Space group P6_3/mcm (No. 193), 106 atoms in the conventional cell
Cell: a = 11.039 Å, c = 17.664 Å
U ×12 at 0.0000 0.4731 0.0933; neighbours 15 Al at 3.04–3.48 Å, 1 U at 3.35 Å, 1 Nb at 3.54 Å
Nb ×2 at 0.0000 0.0000 0.0000; neighbours 12 Al at 2.69–2.88 Å
Nb ×6 at 0.0000 0.2730 0.2500; neighbours 10 Al at 2.61–2.74 Å, 2 U at 3.54 Å
Al ×12 at 0.5903 0.4441 0.2500; neighbours 1 Nb at 2.71 Å, 7 Al at 2.72–2.87 Å, 2 U at 3.10 Å
Al ×12 at 0.0000 0.8405 0.6148; neighbours 2 Nb at 2.69 Å, 7 Al at 2.73–2.93 Å, 1 U at 3.48 Å
Al ×12 at 0.4948 0.2474 0.0000; neighbours 6 Al at 2.73–2.85 Å, 4 U at 3.09–3.36 Å
Al ×6 at 0.0000 0.8518 0.2500; neighbours 2 Nb at 2.61 Å, 10 Al at 2.83–2.93 Å
Al ×8 at 0.6667 0.3333 0.1267; neighbours 9 Al at 2.69–2.83 Å, 3 U at 3.25 Å
Al ×12 at 0.0000 0.7429 0.0289; neighbours 9 Al at 2.73–3.02 Å, 1 Nb at 2.88 Å, 2 U at 3.19–3.22 Å
Al ×24 at 0.3962 0.2353 0.1613; neighbours 6 Al at 2.69–2.87 Å, 1 Nb at 2.74 Å, 2 U at 3.04–3.33 Å
Volume 932.0 Å³ per formula unit, formation energy -14.87 eV per formula unit
Same arrangement of atoms: Er6Nb4Al43, Tm6Ta4Al43, Sm6Ta4Al43, Gd6Ta4Al43

Ca4P2O9
Space group P2_1 (No. 4), 60 atoms in the conventional cell
Cell: a = 6.979 Å, b = 11.918 Å, c = 9.410 Å, β = 90.84 °
Ca ×2 at 0.7509 0.4219 0.4875; neighbours 8 O at 2.19–3.06 Å
Ca ×2 at 0.5142 0.9464 0.0882; neighbours 7 O at 2.20–2.75 Å
Ca ×2 at 0.0114 0.4307 0.8628; neighbours 7 O at 2.16–2.61 Å
Ca ×2 at 0.2589 0.3923 0.2438; neighbours 7 O at 2.22–2.84 Å
Ca ×2 at 0.7292 0.2002 0.2478; neighbours 7 O at 2.28–2.56 Å
Ca ×2 at 0.2297 0.1962 0.9696; neighbours 7 O at 2.14–2.75 Å
Ca ×2 at 0.4666 0.2017 0.6033; neighbours 7 O at 2.24–2.56 Å
Ca ×2 at 0.9676 0.1564 0.6069; neighbours 7 O at 2.20–2.73 Å
P ×2 at 0.7677 0.6087 0.7142; neighbours 4 O at 1.53–1.55 Å
P ×2 at 0.2912 0.6744 0.1243; neighbours 4 O at 1.52–1.55 Å
P ×2 at 0.2363 0.9593 0.8196; neighbours 4 O at 1.52–1.55 Å
P ×2 at 0.7621 0.9237 0.4108; neighbours 4 O at 1.53–1.55 Å
O ×2 at 0.2892 0.5021 0.7133; neighbours 1 P at 1.53 Å, 3 Ca at 2.39–2.56 Å
O ×2 at 0.8355 0.8144 0.3409; neighbours 1 P at 1.55 Å, 3 Ca at 2.38–2.61 Å
O ×2 at 0.4121 0.3945 0.4978; neighbours 1 P at 1.54 Å, 3 Ca at 2.39–2.60 Å
O ×2 at 0.7537 0.5670 0.2722; neighbours 1 P at 1.55 Å, 4 Ca at 2.48–2.75 Å
O ×2 at 0.5792 0.3912 0.1885; neighbours 1 P at 1.52 Å, 4 Ca at 2.30–3.06 Å
O ×2 at 0.2304 0.3726 0.0099; neighbours 4 Ca at 2.14–2.22 Å
O ×2 at 0.7350 0.2382 0.4847; neighbours 4 Ca at 2.19–2.28 Å
O ×2 at 0.0810 0.4735 0.4930; neighbours 1 P at 1.53 Å, 3 Ca at 2.38–2.84 Å
O ×2 at 0.0428 0.1325 0.2070; neighbours 1 P at 1.53 Å, 3 Ca at 2.37–2.71 Å
O ×2 at 0.7280 0.4810 0.7267; neighbours 1 P at 1.55 Å, 3 Ca at 2.37–2.48 Å
O ×2 at 0.6154 0.6799 0.7869; neighbours 1 P at 1.53 Å, 3 Ca at 2.43–2.70 Å
O ×2 at 0.9213 0.3833 0.2389; neighbours 1 P at 1.52 Å, 3 Ca at 2.36–2.68 Å
O ×2 at 0.7712 0.6349 0.5545; neighbours 1 P at 1.54 Å, 3 Ca at 2.35–2.62 Å
O ×2 at 0.2897 0.5897 0.2492; neighbours 1 P at 1.55 Å, 3 Ca at 2.36–2.56 Å
O ×2 at 0.0966 0.7356 0.1253; neighbours 1 P at 1.54 Å, 3 Ca at 2.45–2.73 Å
O ×2 at 0.4586 0.7568 0.1579; neighbours 1 P at 1.55 Å, 3 Ca at 2.39–2.60 Å
O ×2 at 0.3299 0.6180 0.9828; neighbours 1 P at 1.52 Å, 2 Ca at 2.41 Å
O ×2 at 0.2106 0.9967 0.9746; neighbours 1 P at 1.54 Å, 3 Ca at 2.33–2.43 Å
Volume 195.6 Å³ per formula unit, formation energy -48.94 eV per formula unit

NaVP2O8
Space group P2_1/c (No. 14), 48 atoms in the conventional cell
Cell: a = 7.398 Å, b = 14.468 Å, c = 6.114 Å, β = 97.94 °
Na ×4 at 0.2915 0.8423 0.9276; neighbours 7 O at 2.19–3.02 Å
V ×4 at 0.2652 0.0782 0.7357; neighbours 6 O at 1.59–2.14 Å
P ×4 at 0.3298 0.4804 0.7477; neighbours 4 O at 1.51–1.59 Å
P ×4 at 0.1381 0.6211 0.9753; neighbours 4 O at 1.48–1.63 Å
O ×4 at 0.4676 0.9858 0.7669; neighbours 1 P at 1.52 Å, 1 V at 2.00 Å, 1 Na at 2.71 Å
O ×4 at 0.3951 0.1628 0.8118; neighbours 1 V at 1.59 Å, 1 Na at 2.63 Å
O ×4 at 0.2664 0.5818 0.8000; neighbours 2 P at 1.59–1.63 Å, 1 Na at 2.56 Å
O ×4 at 0.2224 0.4571 0.5251; neighbours 1 P at 1.52 Å, 1 V at 1.91 Å, 1 Na at 3.02 Å
O ×4 at 0.2904 0.4149 0.9266; neighbours 1 P at 1.51 Å, 1 V at 1.93 Å
O ×4 at 0.2210 0.7911 0.5629; neighbours 1 P at 1.48 Å, 2 Na at 2.19–2.34 Å
O ×4 at 0.1247 0.9514 0.6480; neighbours 1 P at 1.50 Å, 1 V at 2.14 Å, 1 Na at 2.52 Å
O ×4 at 0.0462 0.1374 0.6763; neighbours 1 P at 1.56 Å, 1 V at 1.82 Å
Volume 162.0 Å³ per formula unit, formation energy -29.19 eV per formula unit

* * *

Relaxed crystal structures (±5 kJ/mol per atom)

MgMo3WTe2Se4S2
Space group P1 (No. 1), 13 atoms in the conventional cell
Cell: a = 3.302 Å, b = 3.302 Å, c = 38.625 Å, α = 88.18 °, β = 89.28 °, γ = 60.00 °
Mg ×1 at 0.7834 0.4448 0.2044
Te ×1 at 0.7745 0.5202 0.0262
Te ×1 at 0.7793 0.4815 0.1239
Mo ×1 at 0.4436 0.1674 0.0750
Mo ×1 at 0.7974 0.3390 0.4733
Mo ×1 at 0.1193 0.7356 0.3125
W ×1 at 0.1425 0.6096 0.6405
Se ×1 at 0.8113 0.2593 0.6836
Se ×1 at 0.1285 0.6893 0.4304
Se ×1 at 0.1329 0.6553 0.5162
Se ×1 at 0.8069 0.2934 0.5974
S ×1 at 0.7879 0.3867 0.3516
S ×1 at 0.7840 0.4178 0.2734
Volume 364.5 Å³ per formula unit, formation energy -697 kJ/mol

Bi4V2O11
Space group P1 (No. 1), 51 atoms in the conventional cell
Cell: a = 7.333 Å, b = 8.989 Å, c = 11.380 Å, α = 98.03 °, β = 91.26 °, γ = 100.79 °
V ×1 at 0.1831 0.9965 0.5908
V ×1 at 0.1843 0.0433 0.9658
V ×1 at 0.2413 0.0000 0.2737
V ×1 at 0.5392 0.9753 0.7985
V ×1 at 0.8070 0.9875 0.0576
V ×1 at 0.7435 0.9916 0.3053
Bi ×1 at 0.9631 0.7117 0.7645
Bi ×1 at 0.8969 0.6668 0.1177
Bi ×1 at 0.2398 0.6779 0.3887
Bi ×1 at 0.5992 0.3141 0.1022
Bi ×1 at 0.4369 0.3785 0.7774
Bi ×1 at 0.5040 0.2569 0.4589
Bi ×1 at 0.6082 0.7642 0.5752
Bi ×1 at 0.3982 0.7345 0.0571
Bi ×1 at 0.7147 0.5407 0.3265
Bi ×1 at 0.0141 0.3002 0.5598
Bi ×1 at 0.0361 0.2772 0.2399
Bi ×1 at 0.9725 0.3182 0.8948
O ×1 at 0.1805 0.9634 0.4432
O ×1 at 0.2032 0.7767 0.2313
O ×1 at 0.9978 0.8856 0.9745
O ×1 at 0.0436 0.8062 0.6191
O ×1 at 0.3047 0.0596 0.0970
O ×1 at 0.9834 0.0963 0.6314
O ×1 at 0.4041 0.5528 0.2662
O ×1 at 0.3617 0.5237 0.1383
O ×1 at 0.1547 0.5429 0.9198
O ×1 at 0.3763 0.4819 0.4936
O ×1 at 0.1998 0.5176 0.7919
O ×1 at 0.4181 0.5551 0.6187
O ×1 at 0.2711 0.2202 0.3380
O ×1 at 0.2435 0.2359 0.8928
O ×1 at 0.6264 0.9474 0.9572
O ×1 at 0.3328 0.2116 0.6136
O ×1 at 0.2886 0.9416 0.8517
O ×1 at 0.4960 0.0243 0.3364
O ×1 at 0.6671 0.8284 0.1533
O ×1 at 0.7092 0.8353 0.7489
O ×1 at 0.4291 0.9225 0.6386
O ×1 at 0.7798 0.8780 0.3999
O ×1 at 0.8980 0.4110 0.0733
O ×1 at 0.6850 0.5319 0.9709
O ×1 at 0.7693 0.3800 0.6567
O ×1 at 0.8228 0.5351 0.6202
O ×1 at 0.0137 0.5034 0.3497
O ×1 at 0.5509 0.6118 0.9225
O ×1 at 0.7326 0.1418 0.1697
O ×1 at 0.8661 0.2010 0.3923
O ×1 at 0.9826 0.1456 0.0081
O ×1 at 0.6194 0.1601 0.8117
O ×1 at 0.9821 0.0041 0.2161
Volume 242.9 Å³ per formula unit, formation energy -2203 kJ/mol

In2S3
Space group R-3c (No. 167), 30 atoms in the conventional cell
Cell: a = 6.544 Å, c = 17.478 Å
In ×12 at 0.6667 0.3333 0.1894
S ×18 at 0.9645 0.6312 0.0833
Volume 108.0 Å³ per formula unit, formation energy -350 kJ/mol

Li4Co3Cu3Mn2O16
Space group Cm (No. 8), 56 atoms in the conventional cell
Cell: a = 9.834 Å, b = 5.652 Å, c = 9.088 Å, β = 91.23 °
Li ×2 at 0.8330 0.5000 0.8950
Li ×2 at 0.5002 0.5000 0.9962
Li ×2 at 0.5005 0.5000 0.4955
Li ×2 at 0.6645 0.0000 0.3972
Mn ×2 at 0.8332 0.5000 0.4887
Mn ×2 at 0.6671 0.0000 0.9880
Co ×2 at 0.6720 0.5000 0.2142
Co ×4 at 0.5854 0.2448 0.7137
Cu ×4 at 0.9157 0.7451 0.2131
Cu ×2 at 0.8306 0.0000 0.7133
O ×4 at 0.9196 0.7480 0.5949
O ×2 at 0.9779 0.5000 0.3516
O ×2 at 0.8260 0.5000 0.1073
O ×2 at 0.5083 0.5000 0.3053
O ×2 at 0.5075 0.5000 0.8061
O ×4 at 0.7542 0.7166 0.3456
O ×2 at 0.8321 0.0000 0.0899
O ×2 at 0.6661 0.5000 0.6019
O ×4 at 0.7350 0.2238 0.8435
O ×2 at 0.6584 0.0000 0.6096
O ×4 at 0.5881 0.2509 0.0944
O ×2 at 0.5192 0.0000 0.8375
Volume 252.5 Å³ per formula unit, formation energy -3684 kJ/mol

BaSr7MnFe7O24
Space group R3m (No. 160), 120 atoms in the conventional cell
Cell: a = 10.839 Å, c = 13.274 Å
Ba ×3 at 0.0000 0.0000 0.7497
Sr ×9 at 0.6674 0.8337 0.5831
Sr ×9 at 0.8337 0.6674 0.4168
Sr ×3 at 0.0000 0.0000 0.2506
Mn ×3 at 0.0000 0.0000 0.4989
Fe ×9 at 0.8342 0.6684 0.1671
Fe ×9 at 0.6681 0.8341 0.3330
Fe ×3 at 0.0000 0.0000 0.0011
O ×9 at 0.7514 0.5029 0.2523
O ×18 at 0.5860 0.6645 0.4176
O ×9 at 0.9157 0.8313 0.5804
O ×9 at 0.9169 0.8338 0.0843
O ×18 at 0.7521 0.0020 0.2490
O ×9 at 0.0827 0.1654 0.4162
Volume 450.2 Å³ per formula unit, formation energy -8780 kJ/mol

Y4ScSi10
Space group Cmmm (No. 65), 30 atoms in the conventional cell
Cell: a = 3.822 Å, b = 7.488 Å, c = 19.427 Å
Y ×4 at 0.0000 0.5000 0.3064
Y ×4 at 0.0000 0.5000 0.1019
Sc ×2 at 0.0000 0.5000 0.5000
Si ×8 at 0.5000 0.3400 0.4085
Si ×8 at 0.5000 0.3394 0.2041
Si ×4 at 0.5000 0.3395 0.0000
Volume 278.0 Å³ per formula unit, formation energy -731 kJ/mol